## Crystal structure (calculated, machine-learned potential, ±0.03 eV per atom)

### Bi4Ti3O12
Space group Pc (No. 7), 38 atoms in the conventional cell
Cell: a = 16.551 Å, b = 5.389 Å, c = 5.433 Å, β = 99.41 °
Ti ×2 at 0.0023 0.2511 0.9551; neighbours 6 O at 1.82–2.07 Å
Ti ×2 at 0.2581 0.2501 0.0732; neighbours 6 O at 1.76–2.28 Å
Ti ×2 at 0.7442 0.2501 0.8169; neighbours 6 O at 1.75–2.33 Å
Bi ×2 at 0.1348 0.7466 0.0632; neighbours 8 O at 2.25–2.79 Å
Bi ×2 at 0.4230 0.7713 0.2162; neighbours 6 O at 2.18–2.54 Å
Bi ×2 at 0.8676 0.7521 0.9305; neighbours 6 O at 2.25–2.51 Å
Bi ×2 at 0.5777 0.7295 0.7900; neighbours 6 O at 2.18–2.59 Å
O ×2 at 0.0195 0.9775 0.7036; neighbours 2 Ti at 1.82–2.06 Å, 2 Bi at 2.63–2.79 Å
O ×2 at 0.5015 0.0084 0.4798; neighbours 4 Bi at 2.18–2.45 Å
O ×2 at 0.1214 0.3196 0.9635; neighbours 2 Ti at 2.00–2.28 Å, 2 Bi at 2.25–2.37 Å
O ×2 at 0.3646 0.1972 0.1197; neighbours 1 Ti at 1.76 Å, 2 Bi at 2.51–2.54 Å
O ×2 at 0.2241 0.9722 0.8160; neighbours 2 Ti at 1.93–2.06 Å, 2 Bi at 2.39–2.47 Å
O ×2 at 0.2503 0.4485 0.7522; neighbours 2 Ti at 1.91–2.03 Å, 1 Bi at 2.27 Å
O ×2 at 0.9879 0.4673 0.6353; neighbours 2 Ti at 1.84–2.07 Å, 2 Bi at 2.42–2.78 Å
O ×2 at 0.5005 0.4914 0.9794; neighbours 4 Bi at 2.18–2.47 Å
O ×2 at 0.8845 0.1886 0.8463; neighbours 2 Ti at 1.97–2.33 Å, 2 Bi at 2.25–2.42 Å
O ×2 at 0.6382 0.3014 0.7599; neighbours 1 Ti at 1.75 Å, 2 Bi at 2.53–2.59 Å
O ×2 at 0.7794 0.5182 0.5874; neighbours 2 Ti at 1.94–2.05 Å, 2 Bi at 2.32–2.51 Å
O ×2 at 0.7546 0.0412 0.5174; neighbours 2 Ti at 1.90–2.01 Å, 1 Bi at 2.29 Å
Volume 239.0 Å³ per formula unit, formation energy −42.11 eV per formula unit

## Crystal structures (±0.03 eV/atom)

Bi6Ti3WO18
Space group P1 (No. 1), 28 atoms in the conventional cell
Cell: a = 5.346 Å, b = 5.386 Å, c = 12.740 Å, α = 90.05 °, β = 101.89 °, γ = 90.05 °
Ti ×1 at 0.3328 0.9631 0.1736; neighbours 6 O at 1.83–2.11 Å
Ti ×1 at 0.1527 0.9529 0.8196; neighbours 6 O at 1.75–2.40 Å
Ti ×1 at 0.6623 0.4493 0.8189; neighbours 6 O at 1.75–2.42 Å
Bi ×1 at 0.5775 0.0001 0.6008; neighbours 6 O at 2.17–2.59 Å
Bi ×1 at 0.9824 0.9925 0.3947; neighbours 6 O at 2.18–2.60 Å
Bi ×1 at 0.4424 0.5106 0.3948; neighbours 6 O at 2.18–2.58 Å
Bi ×1 at 0.0407 0.4864 0.5985; neighbours 6 O at 2.22–2.73 Å
Bi ×1 at 0.2431 0.5050 0.9817; neighbours 8 O at 2.21–2.83 Å
Bi ×1 at 0.7222 0.0014 0.9860; neighbours 8 O at 2.22–2.80 Å
W ×1 at 0.8304 0.4534 0.1753; neighbours 6 O at 1.81–2.11 Å
O ×1 at 0.7483 0.7272 0.4987; neighbours 4 Bi at 2.21–2.46 Å
O ×1 at 0.2460 0.7237 0.4990; neighbours 4 Bi at 2.18–2.47 Å
O ×1 at 0.2603 0.2265 0.4989; neighbours 4 Bi at 2.18–2.36 Å
O ×1 at 0.7627 0.2292 0.4993; neighbours 4 Bi at 2.17–2.46 Å
O ×1 at 0.3678 0.6378 0.8363; neighbours 2 Ti at 1.92–2.04 Å, 1 Bi at 2.21 Å
O ×1 at 0.5480 0.6360 0.1795; neighbours 1 W at 1.81 Å, 1 Ti at 2.10 Å, 1 Bi at 2.79 Å
O ×1 at 0.6352 0.1422 0.1798; neighbours 1 Ti at 1.87 Å, 1 W at 1.98 Å, 1 Bi at 2.71 Å
O ×1 at 0.4674 0.1379 0.8374; neighbours 2 Ti at 1.93–2.01 Å, 1 Bi at 2.22 Å
O ×1 at 0.3206 0.9105 0.0089; neighbours 2 Ti at 2.10–2.40 Å, 2 Bi at 2.24–2.28 Å
O ×1 at 0.6853 0.4100 0.0095; neighbours 1 W at 2.11 Å, 2 Bi at 2.24–2.37 Å, 1 Ti at 2.42 Å
O ×1 at 0.9030 0.7156 0.8650; neighbours 2 Ti at 1.93–2.02 Å, 2 Bi at 2.39–2.51 Å
O ×1 at 0.0305 0.7034 0.1401; neighbours 1 W at 1.83 Å, 1 Ti at 2.11 Å, 2 Bi at 2.73–2.80 Å
O ×1 at 0.0958 0.2131 0.1436; neighbours 1 Ti at 1.84 Å, 1 W at 2.02 Å, 2 Bi at 2.77–2.83 Å
O ×1 at 0.9598 0.2184 0.8640; neighbours 2 Ti at 1.92–2.01 Å, 2 Bi at 2.45–2.49 Å
O ×1 at 0.3452 0.9192 0.3173; neighbours 1 Ti at 1.83 Å, 2 Bi at 2.38–2.43 Å
O ×1 at 0.0437 0.9558 0.6805; neighbours 1 Ti at 1.75 Å, 2 Bi at 2.50–2.73 Å
O ×1 at 0.6319 0.4438 0.6798; neighbours 1 Ti at 1.75 Å, 2 Bi at 2.59–2.62 Å
O ×1 at 0.9622 0.4422 0.3186; neighbours 1 W at 1.82 Å, 2 Bi at 2.58–2.60 Å
Volume 359.0 Å³ per formula unit, formation energy -2.063 eV/atom

Y4Bi2Ti6O21
Space group P1 (No. 1), 66 atoms in the conventional cell
Cell: a = 7.143 Å, b = 7.223 Å, c = 16.071 Å, α = 77.07 °, β = 77.57 °, γ = 89.92 °
Y: neighbours 8 O at 2.16–2.70 Å
Ti: neighbours 6 O at 1.86–2.10 Å
Bi: neighbours 6 to 8 O at 2.17–2.92 Å
O: neighbours 0 to 3 Y at 2.16–2.70 Å, 0 to 2 Bi at 2.17–2.92 Å, 0 to 2 Ti at 1.86–2.10 Å
Volume 394.2 Å³ per formula unit, formation energy -3.228 eV/atom

ZnBi2TiO6
Space group P1 (No. 1), 10 atoms in the conventional cell
Cell: a = 4.689 Å, b = 5.424 Å, c = 5.427 Å, α = 86.62 °, β = 89.06 °, γ = 87.89 °
Ti ×1 at 0.5910 0.5108 0.5103; neighbours 5 O at 1.75–2.00 Å
Zn ×1 at 0.5720 0.9821 0.9807; neighbours 4 O at 1.92–2.03 Å
Bi ×1 at 0.0098 0.9642 0.4503; neighbours 6 O at 2.17–2.84 Å
Bi ×1 at 0.0156 0.4323 0.0031; neighbours 6 O at 2.13–2.88 Å
O ×1 at 0.7115 0.2791 0.7751; neighbours 1 Ti at 1.93 Å, 1 Zn at 2.03 Å, 2 Bi at 2.13–2.84 Å
O ×1 at 0.7326 0.2594 0.2815; neighbours 1 Ti at 1.99 Å, 2 Bi at 2.19 Å
O ×1 at 0.1777 0.0520 0.0609; neighbours 1 Zn at 1.92 Å, 2 Bi at 2.18–2.27 Å
O ×1 at 0.2184 0.5099 0.4891; neighbours 1 Ti at 1.75 Å, 2 Bi at 2.61–2.88 Å
O ×1 at 0.7397 0.7407 0.2408; neighbours 1 Ti at 2.00 Å, 1 Zn at 2.02 Å, 2 Bi at 2.17–2.49 Å
O ×1 at 0.6785 0.7694 0.7081; neighbours 1 Ti at 1.88 Å, 1 Zn at 1.98 Å, 2 Bi at 2.32–2.82 Å
Volume 137.7 Å³ per formula unit, formation energy -1.936 eV/atom

ZnBi2TiO6
Space group P1 (No. 1), 10 atoms in the conventional cell
Cell: a = 5.373 Å, b = 5.381 Å, c = 5.948 Å, α = 114.55 °, β = 116.71 °, γ = 91.30 °
Ti ×1 at 0.8157 0.7915 0.5998; neighbours 6 O at 1.76–2.66 Å
Zn ×1 at 0.2750 0.2855 0.5630; neighbours 5 O at 1.92–2.08 Å
Bi ×1 at 0.9994 0.4483 0.0112; neighbours 6 O at 2.15–2.76 Å
Bi ×1 at 0.5374 0.9767 0.0008; neighbours 6 O at 2.16–2.70 Å
O ×1 at 0.0275 0.1254 0.1563; neighbours 1 Zn at 1.92 Å, 2 Bi at 2.22–2.35 Å, 1 Ti at 2.66 Å
O ×1 at 0.6357 0.6184 0.2241; neighbours 1 Ti at 1.76 Å, 2 Bi at 2.70–2.76 Å
O ×1 at 0.0985 0.1223 0.7251; neighbours 1 Ti at 1.95 Å, 1 Zn at 2.02 Å, 2 Bi at 2.15–2.56 Å
O ×1 at 0.1135 0.6249 0.7178; neighbours 1 Ti at 1.85 Å, 1 Zn at 2.08 Å, 2 Bi at 2.31–2.58 Å
O ×1 at 0.6093 0.6164 0.7172; neighbours 1 Ti at 1.95 Å, 1 Zn at 2.06 Å, 2 Bi at 2.16–2.52 Å
O ×1 at 0.5990 0.1017 0.7066; neighbours 1 Zn at 2.05 Å, 1 Ti at 2.10 Å, 2 Bi at 2.21–2.26 Å
Volume 135.0 Å³ per formula unit, formation energy -1.931 eV/atom